Crystal structures (computed, from a machine-learned potential, ±0.05 eV/atom)

### Mg3BO4
Space group R3m (No. 160), 24 atoms in the conventional cell
Cell: a = 5.925 Å, c = 7.188 Å
Mg ×9; neighbours 6 O at 2.08–2.17 Å
B ×3; neighbours 3 O at 1.48 Å
O ×9; neighbours 1 B at 1.48 Å, 4 Mg at 2.10–2.17 Å
O ×3; neighbours 6 Mg at 2.08 Å
Volume 72.9 Å³ per formula unit, formation energy -2.602 eV/atom

### YO2F
Space group P1 (No. 1), 8 atoms in the conventional cell
Cell: a = 3.796 Å, b = 5.670 Å, c = 6.043 Å, α = 106.82 °, β = 98.10 °, γ = 90.88 °
Y ×1; neighbours 6 O at 2.24–2.47 Å, 2 F at 2.26–2.37 Å
Y ×1; neighbours 4 O at 2.22–2.45 Å, 4 F at 2.30–2.33 Å
O ×1; neighbours 1 O at 1.34 Å, 2 Y at 2.39–2.45 Å
O ×1; neighbours 3 Y at 2.22–2.24 Å
O ×1; neighbours 3 Y at 2.25–2.29 Å
O ×1; neighbours 1 O at 1.34 Å, 2 Y at 2.33–2.47 Å
F ×1; neighbours 3 Y at 2.26–2.33 Å
F ×1; neighbours 3 Y at 2.32–2.37 Å
Volume 61.5 Å³ per formula unit, formation energy -2.833 eV/atom

### Mg6CdC
Space group Amm2 (No. 38), 16 atoms in the conventional cell
Cell: a = 3.543 Å, b = 8.667 Å, c = 10.004 Å
Mg ×4; neighbours 1 C at 2.43 Å, 8 Mg at 2.76–3.26 Å, 2 Cd at 3.30–3.32 Å
Mg ×4; neighbours 2 C at 2.56 Å, 7 Mg at 2.86–3.26 Å, 2 Cd at 3.40 Å
Mg ×2; neighbours 2 Cd at 2.86 Å, 6 Mg at 2.86–3.17 Å
Mg ×2; neighbours 2 C at 2.27 Å, 6 Mg at 2.76–2.96 Å, 2 Cd at 2.94 Å
Cd ×2; neighbours 12 Mg at 2.86–3.40 Å, 2 Cd at 3.54 Å
C ×2; neighbours 8 Mg at 2.27–2.56 Å
Volume 153.6 Å³ per formula unit, formation energy 0.260 eV/atom

### Lu5In3
Space group P6_3/mcm (No. 193), 16 atoms in the conventional cell
Cell: a = 8.792 Å, c = 6.350 Å
Lu ×4; neighbours 6 In at 3.12 Å, 8 Lu at 3.18–3.78 Å
Lu ×6; neighbours 5 In at 3.07–3.49 Å, 10 Lu at 3.62–3.80 Å
In ×6; neighbours 9 Lu at 3.07–3.49 Å
Volume 212.5 Å³ per formula unit, formation energy -0.460 eV/atom